# Relaxed crystal structures (calculated, from a machine-learned potential, ±0.7 kcal/mol per atom)

Ca3SiO5
Space group P6_3mc (No. 186), 18 atoms in the conventional cell
Cell: a = 7.176 Å, c = 5.463 Å
Ca ×6 at 0.8489 0.6977 0.2689; neighbours 6 O at 2.30–2.49 Å
Si ×2 at 0.6667 0.3333 0.7342; neighbours 4 O at 1.63–1.65 Å
O ×6 at 0.7904 0.5809 0.8331; neighbours 1 Si at 1.63 Å, 3 Ca at 2.35–2.49 Å
O ×2 at 0.0000 0.0000 0.0271; neighbours 6 Ca at 2.30–2.35 Å
O ×2 at 0.6667 0.3333 0.4314; neighbours 1 Si at 1.65 Å, 3 Ca at 2.43 Å
Volume 121.8 Å³ per formula unit, formation energy -701 kcal/mol

CaSiO5
Space group P-1 (No. 2), 14 atoms in the conventional cell
Cell: a = 5.800 Å, b = 6.100 Å, c = 6.111 Å, α = 63.33 °, β = 83.58 °, γ = 82.82 °
Ca ×2 at 0.3640 0.2468 0.7464; neighbours 7 O at 2.25–2.85 Å
Si ×2 at 0.1763 0.9210 0.4171; neighbours 4 O at 1.59–1.70 Å, 1 Si at 2.46 Å
O ×2 at 0.0955 0.5865 0.1497; neighbours 1 O at 1.20 Å, 1 Ca at 2.84 Å
O ×2 at 0.3079 0.0634 0.1572; neighbours 1 Si at 1.59 Å, 2 Ca at 2.25–2.43 Å
O ×2 at 0.7095 0.3893 0.9431; neighbours 1 O at 1.20 Å, 1 Ca at 2.85 Å
O ×2 at 0.3138 0.6595 0.5546; neighbours 1 Si at 1.59 Å, 2 Ca at 2.25–2.40 Å
O ×2 at 0.1157 0.0819 0.5862; neighbours 2 Si at 1.70 Å, 1 Ca at 2.37 Å
Volume 95.7 Å³ per formula unit, formation energy -372 kcal/mol

Ca9Si6O32
Space group P1 (No. 1), 47 atoms in the conventional cell
Cell: a = 7.225 Å, b = 9.775 Å, c = 10.326 Å, α = 69.89 °, β = 71.55 °, γ = 81.99 °
Ca ×1 at 0.3351 0.6231 0.0674; neighbours 7 O at 2.27–3.06 Å
Ca ×1 at 0.6840 0.3355 0.9417; neighbours 6 O at 2.10–2.62 Å
Ca ×1 at 0.3819 0.6480 0.3980; neighbours 7 O at 2.26–2.99 Å
Ca ×1 at 0.6316 0.3441 0.5997; neighbours 7 O at 2.13–2.80 Å
Ca ×1 at 0.8356 0.6479 0.0361; neighbours 8 O at 2.29–2.87 Å
Ca ×1 at 0.1705 0.3737 0.9479; neighbours 7 O at 2.27–2.79 Å
Ca ×1 at 0.8996 0.6693 0.3968; neighbours 8 O at 2.23–2.93 Å
Ca ×1 at 0.1076 0.3311 0.6113; neighbours 7 O at 2.11–2.75 Å
Ca ×1 at 0.2569 0.9423 0.0693; neighbours 8 O at 2.25–2.95 Å
Si ×1 at 0.1910 0.8448 0.7712; neighbours 4 O at 1.59–1.74 Å
Si ×1 at 0.8328 0.1636 0.2306; neighbours 4 O at 1.57–1.74 Å
Si ×1 at 0.5331 0.6460 0.7009; neighbours 4 O at 1.61–1.65 Å
Si ×1 at 0.4822 0.3484 0.2899; neighbours 4 O at 1.60–1.65 Å
Si ×1 at 0.9550 0.6396 0.7140; neighbours 4 O at 1.60–1.66 Å
Si ×1 at 0.0470 0.3668 0.2893; neighbours 4 O at 1.59–1.64 Å
O ×1 at 0.1579 0.8121 0.9384; neighbours 1 Si at 1.59 Å, 3 Ca at 2.36–2.73 Å
O ×1 at 0.9190 0.2092 0.0626; neighbours 1 Si at 1.57 Å, 2 Ca at 2.33–2.38 Å
O ×1 at 0.6810 0.7212 0.2332; neighbours 1 O at 1.48 Å, 3 Ca at 2.29–2.55 Å
O ×1 at 0.3175 0.2812 0.7632; neighbours 1 O at 1.46 Å, 3 Ca at 2.28–2.40 Å
O ×1 at 0.5620 0.5941 0.5639; neighbours 1 Si at 1.61 Å, 3 Ca at 2.35–2.54 Å
O ×1 at 0.4456 0.3954 0.4304; neighbours 1 Si at 1.60 Å, 3 Ca at 2.37–2.57 Å
O ×1 at 0.4383 0.5343 0.8598; neighbours 1 Si at 1.62 Å, 3 Ca at 2.41–2.55 Å
O ×1 at 0.5857 0.4661 0.1384; neighbours 1 Si at 1.61 Å, 3 Ca at 2.34–2.62 Å
O ×1 at 0.4019 0.8008 0.6822; neighbours 2 Si at 1.60–1.65 Å
O ×1 at 0.6029 0.1908 0.2960; neighbours 2 Si at 1.60–1.65 Å
O ×1 at 0.0245 0.7832 0.7360; neighbours 2 Si at 1.60–1.66 Å, 1 Ca at 2.87 Å
O ×1 at 0.9472 0.2163 0.3137; neighbours 2 Si at 1.60–1.64 Å
O ×1 at 0.7457 0.6972 0.6858; neighbours 2 Si at 1.62 Å, 1 Ca at 2.93 Å
O ×1 at 0.2719 0.3151 0.2830; neighbours 2 Si at 1.62 Å, 1 Ca at 3.06 Å
O ×1 at 0.1653 0.0335 0.7091; neighbours 1 O at 1.33 Å, 1 Si at 1.74 Å, 1 Ca at 2.75 Å
O ×1 at 0.8786 0.9765 0.2761; neighbours 1 O at 1.33 Å, 1 Si at 1.74 Å, 2 Ca at 2.83–2.95 Å
O ×1 at 0.0937 0.5950 0.5787; neighbours 1 Si at 1.60 Å, 3 Ca at 2.29–2.54 Å
O ×1 at 0.9397 0.4239 0.4224; neighbours 1 Si at 1.59 Å, 3 Ca at 2.31–2.46 Å
O ×1 at 0.9282 0.5187 0.8693; neighbours 1 Si at 1.60 Å, 3 Ca at 2.27–2.45 Å
O ×1 at 0.0564 0.4824 0.1324; neighbours 1 Si at 1.61 Å, 3 Ca at 2.31–2.38 Å
O ×1 at 0.1964 0.7255 0.2443; neighbours 4 Ca at 2.23–2.27 Å
O ×1 at 0.8118 0.3162 0.7359; neighbours 3 Ca at 2.10–2.13 Å
O ×1 at 0.5654 0.8072 0.0209; neighbours 1 O at 1.48 Å, 3 Ca at 2.33–2.44 Å
O ×1 at 0.3945 0.1774 0.9880; neighbours 1 O at 1.48 Å, 3 Ca at 2.34–2.60 Å
O ×1 at 0.8316 0.9127 0.4186; neighbours 1 O at 1.33 Å, 1 Ca at 2.43 Å
O ×1 at 0.1536 0.0863 0.5742; neighbours 1 O at 1.33 Å, 1 Ca at 2.51 Å
O ×1 at 0.6359 0.0747 0.6103; neighbours 1 O at 1.20 Å, 1 Ca at 2.59 Å
O ×1 at 0.3787 0.9263 0.3863; neighbours 1 O at 1.20 Å, 1 Ca at 2.68 Å
O ×1 at 0.4008 0.1531 0.8530; neighbours 2 O at 1.46–1.48 Å, 3 Ca at 2.51–2.80 Å
O ×1 at 0.6242 0.8516 0.1253; neighbours 2 O at 1.48 Å, 3 Ca at 2.58–2.99 Å
O ×1 at 0.7083 0.9894 0.6982; neighbours 1 O at 1.20 Å
O ×1 at 0.2919 0.0083 0.3065; neighbours 1 O at 1.20 Å, 1 Ca at 2.83 Å
Volume 649.2 Å³ per formula unit, formation energy -2645 kcal/mol

Ca2Si3O11
Space group P1 (No. 1), 32 atoms in the conventional cell
Cell: a = 6.655 Å, b = 6.667 Å, c = 11.788 Å, α = 83.98 °, β = 73.92 °, γ = 67.45 °
Ca ×1 at 0.6352 0.4300 0.4207; neighbours 7 O at 2.35–2.69 Å
Ca ×1 at 0.0570 0.4316 0.5797; neighbours 7 O at 2.35–2.70 Å
Ca ×1 at 0.5492 0.9217 0.5854; neighbours 7 O at 2.38–2.54 Å
Ca ×1 at 0.1313 0.9218 0.4187; neighbours 7 O at 2.37–2.54 Å
Si ×1 at 0.2280 0.3838 0.3142; neighbours 4 O at 1.60–1.64 Å
Si ×1 at 0.5437 0.3835 0.6856; neighbours 4 O at 1.60–1.64 Å
Si ×1 at 0.0865 0.7418 0.1413; neighbours 4 O at 1.59–1.68 Å
Si ×1 at 0.2325 0.7420 0.8609; neighbours 4 O at 1.59–1.68 Å
Si ×1 at 0.6427 0.9668 0.3170; neighbours 4 O at 1.60–1.64 Å
Si ×1 at 0.9609 0.9692 0.6864; neighbours 4 O at 1.61–1.64 Å
O ×1 at 0.1863 0.5009 0.1887; neighbours 2 Si at 1.59–1.64 Å
O ×1 at 0.3717 0.5024 0.8092; neighbours 2 Si at 1.59–1.64 Å
O ×1 at 0.4594 0.1752 0.2702; neighbours 2 Si at 1.62 Å
O ×1 at 0.7281 0.1761 0.7322; neighbours 2 Si at 1.62 Å
O ×1 at 0.2653 0.5391 0.3955; neighbours 1 Si at 1.61 Å, 3 Ca at 2.38–2.43 Å
O ×1 at 0.6616 0.5387 0.6053; neighbours 1 Si at 1.61 Å, 3 Ca at 2.38–2.44 Å
O ×1 at 0.0286 0.3088 0.3897; neighbours 1 Si at 1.60 Å, 3 Ca at 2.36–2.54 Å
O ×1 at 0.4214 0.3065 0.6091; neighbours 1 Si at 1.60 Å, 3 Ca at 2.36–2.53 Å
O ×1 at 0.1620 0.7421 0.0012; neighbours 2 Si at 1.59 Å
O ×1 at 0.1746 0.9048 0.1982; neighbours 1 Si at 1.68 Å, 1 Ca at 2.54 Å
O ×1 at 0.4280 0.8518 0.8051; neighbours 1 Si at 1.68 Å, 1 Ca at 2.54 Å
O ×1 at 0.7418 0.4270 0.1832; neighbours 1 Ca at 2.69 Å
O ×1 at 0.9049 0.4549 0.8175; neighbours 1 Ca at 2.70 Å
O ×1 at 0.8215 0.8529 0.1931; neighbours 2 Si at 1.59–1.64 Å
O ×1 at 0.0171 0.8627 0.8112; neighbours 2 Si at 1.59–1.64 Å
O ×1 at 0.5264 0.8081 0.3933; neighbours 1 Si at 1.60 Å, 3 Ca at 2.35–2.52 Å
O ×1 at 0.9228 0.8080 0.6097; neighbours 1 Si at 1.61 Å, 3 Ca at 2.35–2.51 Å
O ×1 at 0.7591 0.0442 0.3973; neighbours 1 Si at 1.61 Å, 3 Ca at 2.37–2.51 Å
O ×1 at 0.1540 0.0486 0.6051; neighbours 1 Si at 1.61 Å, 3 Ca at 2.38–2.50 Å
O ×1 at 0.2249 0.1825 0.9716; neighbours 1 O at 1.27 Å
O ×1 at 0.4053 0.1669 0.9958; neighbours 2 O at 1.26 Å
O ×1 at 0.5428 0.9787 0.0078; neighbours 1 O at 1.26 Å
Volume 232.1 Å³ per formula unit, formation energy -889 kcal/mol

Ca2Si3O11
Space group Fdd2 (No. 43), 256 atoms in the conventional cell
Cell: a = 7.390 Å, b = 45.350 Å, c = 11.088 Å
Ca ×16 at 0.5046 0.6037 0.2521; neighbours 7 O at 2.38–2.53 Å
Ca ×16 at 0.5032 0.6057 0.7598; neighbours 7 O at 2.34–2.71 Å
Si ×16 at 0.7136 0.5795 0.5045; neighbours 4 O at 1.60–1.64 Å
Si ×16 at 0.5043 0.5350 0.0699; neighbours 4 O at 1.59–1.68 Å
Si ×16 at 0.2980 0.5779 0.5058; neighbours 4 O at 1.60–1.64 Å
O ×16 at 0.7491 0.5992 0.6225; neighbours 1 Si at 1.60 Å, 3 Ca at 2.38–2.52 Å
O ×16 at 0.2609 0.5981 0.6226; neighbours 1 Si at 1.61 Å, 3 Ca at 2.37–2.44 Å
O ×16 at 0.0034 0.6509 0.6371; neighbours 1 Si at 1.60 Å, 3 Ca at 2.34–2.49 Å
O ×16 at 0.5014 0.6530 0.6381; neighbours 1 Si at 1.60 Å, 3 Ca at 2.35–2.53 Å
O ×8 at 0.5000 0.5000 0.0708; neighbours 2 Si at 1.59 Å
O ×16 at 0.5076 0.5671 0.5021; neighbours 2 Si at 1.62 Å
O ×16 at 0.8331 0.5490 0.5045; neighbours 2 Si at 1.59–1.64 Å
O ×16 at 0.1897 0.5464 0.5138; neighbours 2 Si at 1.59–1.64 Å
O ×16 at 0.4752 0.5491 0.2088; neighbours 1 Si at 1.68 Å, 1 Ca at 2.53 Å
O ×16 at 0.5126 0.5460 0.7559; neighbours 1 Ca at 2.71 Å
O ×8 at 0.5000 0.5000 0.4032; neighbours 2 O at 1.26 Å
O ×16 at 0.6432 0.5045 0.3437; neighbours 1 O at 1.26 Å
Volume 232.2 Å³ per formula unit, formation energy -889 kcal/mol

Ca5Si6O22
Space group P1 (No. 1), 33 atoms in the conventional cell
Cell: a = 6.674 Å, b = 6.687 Å, c = 11.476 Å, α = 79.54 °, β = 89.72 °, γ = 66.62 °
Ca ×1 at 0.7328 0.5390 0.9115; neighbours 7 O at 2.30–2.92 Å
Ca ×1 at 0.2519 0.4850 0.0718; neighbours 7 O at 2.33–2.60 Å
Ca ×1 at 0.2318 0.0403 0.9063; neighbours 8 O at 2.40–3.07 Å
Ca ×1 at 0.7679 0.9862 0.0889; neighbours 7 O at 2.39–2.63 Å
Ca ×1 at 0.7851 0.6448 0.4078; neighbours 8 O at 2.23–2.93 Å
Si ×1 at 0.3121 0.9197 0.1816; neighbours 4 O at 1.60–1.66 Å
Si ×1 at 0.6795 0.1084 0.8154; neighbours 4 O at 1.61–1.63 Å
Si ×1 at 0.9613 0.0571 0.3527; neighbours 4 O at 1.58–1.65 Å
Si ×1 at 0.0135 0.9562 0.6371; neighbours 4 O at 1.60–1.66 Å
Si ×1 at 0.7238 0.4897 0.1858; neighbours 4 O at 1.58–1.65 Å
Si ×1 at 0.2544 0.5334 0.8094; neighbours 4 O at 1.61 Å
O ×1 at 0.2015 0.9988 0.3018; neighbours 2 Si at 1.63 Å
O ×1 at 0.7789 0.0519 0.6895; neighbours 2 Si at 1.60–1.63 Å
O ×1 at 0.8342 0.3300 0.3160; neighbours 2 Si at 1.65 Å, 1 Ca at 2.43 Å
O ×1 at 0.1250 0.6929 0.6855; neighbours 2 Si at 1.60–1.62 Å
O ×1 at 0.8904 0.5839 0.1195; neighbours 1 Si at 1.61 Å, 3 Ca at 2.33–2.73 Å
O ×1 at 0.1032 0.4363 0.8907; neighbours 1 Si at 1.61 Å, 3 Ca at 2.31–2.44 Å
O ×1 at 0.3829 0.0993 0.1018; neighbours 1 Si at 1.60 Å, 3 Ca at 2.33–2.62 Å
O ×1 at 0.6224 0.9163 0.8946; neighbours 1 Si at 1.61 Å, 3 Ca at 2.30–2.63 Å
O ×1 at 0.6332 0.3778 0.1009; neighbours 1 Si at 1.58 Å, 3 Ca at 2.36–2.46 Å
O ×1 at 0.3471 0.6603 0.8871; neighbours 1 Si at 1.61 Å, 3 Ca at 2.37–2.44 Å
O ×1 at 0.1611 0.8532 0.1015; neighbours 1 Si at 1.60 Å, 3 Ca at 2.38–2.50 Å
O ×1 at 0.8407 0.1640 0.8962; neighbours 1 Si at 1.61 Å, 3 Ca at 2.36–2.46 Å
O ×1 at 0.5378 0.6970 0.2362; neighbours 2 Si at 1.65–1.66 Å, 1 Ca at 2.46 Å
O ×1 at 0.4546 0.3271 0.7719; neighbours 2 Si at 1.62 Å, 1 Ca at 3.07 Å
O ×1 at 0.9870 0.0006 0.4953; neighbours 2 Si at 1.60 Å
O ×1 at 0.4605 0.6511 0.5049; neighbours 1 Ca at 2.42 Å
O ×1 at 0.8298 0.9366 0.3011; neighbours 1 Si at 1.58 Å, 2 Ca at 2.23–2.41 Å
O ×1 at 0.1862 0.0467 0.6906; neighbours 1 Si at 1.66 Å, 1 Ca at 2.49 Å
O ×1 at 0.1353 0.5067 0.2875; neighbours 2 Ca at 2.60–2.63 Å
O ×1 at 0.8053 0.4922 0.6651; neighbours 2 O at 1.30–1.37 Å, 2 Ca at 2.92 Å
O ×1 at 0.6700 0.6901 0.6147; neighbours 1 O at 1.30 Å, 1 Ca at 2.53 Å
O ×1 at 0.9513 0.3882 0.5887; neighbours 1 O at 1.37 Å, 1 Ca at 2.39 Å
Volume 461.0 Å³ per formula unit, formation energy -1991 kcal/mol